# Relaxed crystal structures (calculated, ±1.2 kcal/mol per atom)

### CsMg14B
Space group P1 (No. 1), 16 atoms in the conventional cell
Cell: a = 6.371 Å, b = 6.419 Å, c = 10.195 Å, α = 95.36 °, β = 98.76 °, γ = 103.34 °
Cs ×1 at 0.2621 0.5337 0.9916
Mg ×1 at 0.8060 0.9220 0.8482
Mg ×1 at 0.6477 0.9280 0.3658
Mg ×1 at 0.7125 0.4155 0.8406
Mg ×1 at 0.5782 0.4206 0.3472
Mg ×1 at 0.3183 0.9966 0.8241
Mg ×1 at 0.1327 0.8611 0.3894
Mg ×1 at 0.0074 0.1861 0.6356
Mg ×1 at 0.6931 0.1653 0.0969
Mg ×1 at 0.4197 0.6526 0.6039
Mg ×1 at 0.0661 0.3531 0.3609
Mg ×1 at 0.4926 0.1782 0.5835
Mg ×1 at 0.2163 0.0638 0.1335
Mg ×1 at 0.9177 0.6425 0.6101
Mg ×1 at 0.8088 0.6679 0.1316
B ×1 at 0.9208 0.0130 0.2370
Volume 397.3 Å³ per formula unit, formation energy 59 kcal/mol

### CePdPt4
Space group P-6m2 (No. 187), 6 atoms in the conventional cell
Cell: a = 5.316 Å, c = 4.397 Å
Ce ×1 at 0.3333 0.6667 0.5000
Pd ×1 at 0.0000 0.0000 0.5000
Pt ×1 at 0.6667 0.3333 0.5000
Pt ×3 at 0.8336 0.1664 0.0000
Volume 107.6 Å³ per formula unit, formation energy -97 kcal/mol
Same arrangement of atoms: GdCu4Al

### Nd3ErFe34
Space group Cm (No. 8), 76 atoms in the conventional cell
Cell: a = 9.653 Å, b = 8.532 Å, c = 12.884 Å, β = 99.43 °
Nd ×2 at 0.1587 0.5000 0.1705
Nd ×2 at 0.8418 0.5000 0.8292
Nd ×2 at 0.8407 0.5000 0.3295
Er ×2 at 0.1609 0.5000 0.6698
Fe ×2 at 0.4039 0.5000 0.5492
Fe ×2 at 0.4031 0.5000 0.0472
Fe ×2 at 0.5950 0.5000 0.9507
Fe ×2 at 0.5968 0.5000 0.4534
Fe ×2 at 0.4994 0.5000 0.7493
Fe ×2 at 0.4999 0.5000 0.2504
Fe ×4 at 0.2495 0.7499 0.9991
Fe ×4 at 0.2505 0.7493 0.5013
Fe ×4 at 0.9993 0.2898 0.9989
Fe ×4 at 0.0011 0.2930 0.5017
Fe ×4 at 0.3526 0.3545 0.8523
Fe ×4 at 0.8556 0.8549 0.3562
Fe ×4 at 0.1466 0.8529 0.6467
Fe ×4 at 0.1442 0.8550 0.1444
Fe ×4 at 0.0945 0.7504 0.8271
Fe ×4 at 0.0947 0.7514 0.3293
Fe ×2 at 0.8449 0.5000 0.5781
Fe ×2 at 0.8424 0.5000 0.0764
Fe ×4 at 0.9060 0.2487 0.6717
Fe ×4 at 0.9050 0.2482 0.1713
Fe ×2 at 0.1568 0.5000 0.9211
Fe ×2 at 0.1573 0.5000 0.4250
Volume 523.4 Å³ per formula unit, formation energy 26 kcal/mol

### Cr3NbS8
Space group R3m (No. 160), 36 atoms in the conventional cell
Cell: a = 6.802 Å, c = 16.198 Å
Nb ×3 at 0.0000 0.0000 0.5086
Cr ×9 at 0.8289 0.1711 0.6677
S ×9 at 0.8376 0.1624 0.9184
S ×9 at 0.4984 0.9969 0.7469
S ×3 at 0.6667 0.3333 0.5829
S ×3 at 0.0000 0.0000 0.7440
Volume 216.3 Å³ per formula unit, formation energy -207 kcal/mol

---

# Relaxed crystal structure (±5 kJ/mol per atom)

MgErAg
Space group P-62m (No. 189), 9 atoms in the conventional cell
Cell: a = 7.593 Å, c = 4.075 Å
Er ×3 at 0.4125 0.4125 0.0000
Mg ×3 at 0.7522 0.7522 0.5000
Ag ×2 at 0.6667 0.3333 0.5000
Ag ×1 at 0.0000 0.0000 0.0000
Volume 67.8 Å³ per formula unit, formation energy -72 kJ/mol
Same arrangement of atoms: LaNiZn, MgNdAu, PrRhSn, GdCuAl